Crystal structures (computed, from a machine-learned potential, ±3 kJ/mol per atom)

La2Ti3O9
Space group P2_1 (No. 4), 28 atoms in the conventional cell
Cell: a = 7.704 Å, b = 6.137 Å, c = 8.612 Å, β = 111.02 °
La ×2 at 0.7619 0.2728 0.7260
La ×2 at 0.8255 0.7358 0.4146
Ti ×2 at 0.9216 0.2725 0.1843
Ti ×2 at 0.4803 0.7524 0.6821
Ti ×2 at 0.5067 0.5105 0.0089
O ×2 at 0.0250 0.7714 0.9923
O ×2 at 0.0039 0.0300 0.3125
O ×2 at 0.0444 0.4888 0.3366
O ×2 at 0.5735 0.7102 0.5227
O ×2 at 0.6577 0.2526 0.0977
O ×2 at 0.6830 0.6952 0.1046
O ×2 at 0.5958 0.9850 0.8173
O ×2 at 0.5165 0.4767 0.7834
O ×2 at 0.7560 0.3166 0.4356
Volume 190.1 Å³ per formula unit, formation energy −4673 kJ/mol

La2Ti2O7
Space group Pna2_1 (No. 33), 88 atoms in the conventional cell
Cell: a = 25.701 Å, b = 7.770 Å, c = 5.527 Å
La ×4 at 0.0561 0.6219 0.7100
La ×4 at 0.1928 0.6243 0.2538
La ×4 at 0.2989 0.6252 0.7485
La ×4 at 0.4590 0.6268 0.1613
Ti ×4 at 0.0886 0.8781 0.2157
Ti ×4 at 0.1907 0.8725 0.7433
Ti ×4 at 0.3102 0.8775 0.2455
Ti ×4 at 0.4132 0.8737 0.7112
O ×4 at 0.0304 0.3892 0.4266
O ×4 at 0.0509 0.3561 0.9409
O ×4 at 0.0979 0.1247 0.2943
O ×4 at 0.1354 0.4226 0.5486
O ×4 at 0.1574 0.3591 0.0573
O ×4 at 0.1967 0.1248 0.7077
O ×4 at 0.2965 0.1248 0.3169
O ×4 at 0.2409 0.4027 0.4858
O ×4 at 0.2585 0.3467 0.9862
O ×4 at 0.0350 0.8595 0.4357
O ×4 at 0.0458 0.8917 0.9542
O ×4 at 0.0958 0.6248 0.1746
O ×4 at 0.1369 0.8271 0.5430
O ×4 at 0.1571 0.8912 0.0535
Volume 138.0 Å³ per formula unit, formation energy −3866 kJ/mol

La2Ti3O9
Space group C2 (No. 5), 56 atoms in the conventional cell
Cell: a = 16.345 Å, b = 5.440 Å, c = 9.485 Å, β = 125.04 °
La ×2 at 0.5000 0.4999 0.5000
La ×4 at 0.6688 0.0053 0.5035
La ×2 at 0.0000 0.5113 0.0000
Ti ×4 at 0.9186 0.0061 0.7553
Ti ×4 at 0.2478 0.5051 0.2330
Ti ×4 at 0.0910 0.5034 0.7607
O ×2 at 0.0000 0.0139 0.0000
O ×4 at 0.3300 0.4853 0.5002
O ×4 at 0.1546 0.4896 0.9980
O ×4 at 0.9916 0.2439 0.7213
O ×4 at 0.1645 0.2682 0.2620
O ×2 at 0.0000 0.5273 0.5000
O ×4 at 0.3433 0.7503 0.2813
O ×4 at 0.1696 0.7487 0.2584
O ×4 at 0.9912 0.7260 0.7471
O ×4 at 0.3385 0.2519 0.2655
Volume 172.6 Å³ per formula unit, formation energy −4780 kJ/mol

LaTi2O6
Space group Cm (No. 8), 18 atoms in the conventional cell
Cell: a = 9.313 Å, b = 5.386 Å, c = 5.511 Å, β = 124.58 °
La ×2 at 0.0061 0.0000 0.0066
Ti ×2 at 0.2466 0.0000 0.7323
Ti ×2 at 0.2595 0.5000 0.2712
O ×2 at 0.4991 0.5000 0.5548
O ×4 at 0.7707 0.2450 0.0151
O ×4 at 0.2239 0.2441 0.4682
O ×2 at 0.4998 0.0000 0.9678
Volume 113.8 Å³ per formula unit, formation energy −2676 kJ/mol